# Crystal structure (computed, machine-learned potential, ±0.7 kcal/mol per atom)

### Sm2I2O
Space group P-3m1 (No. 164), 5 atoms in the conventional cell
Cell: a = 3.968 Å, c = 10.332 Å
Sm ×2 at 0.6667 0.3333 0.1256; neighbours 3 O at 2.63 Å, 3 I at 3.13 Å
I ×2 at 0.6667 0.3333 0.6679; neighbours 3 Sm at 3.13 Å
O ×1 at 0.0000 0.0000 0.0000; neighbours 6 Sm at 2.63 Å
Volume 140.9 Å³ per formula unit, formation energy -241 kcal/mol
Same arrangement of atoms: Th2NI2, Tm2I2O